## Relaxed crystal structures (computed, machine-learned potential, ±5 kJ/mol per atom)

TlAlF4
Space group C2/c (No. 15), 24 atoms in the conventional cell
Cell: a = 13.524 Å, b = 5.050 Å, c = 5.089 Å, β = 111.60 °
Al ×4 at 0.2500 0.2500 0.5000; neighbours 6 F at 1.76–1.83 Å
Tl ×4 at 0.0000 0.2379 0.7500; neighbours 6 F at 2.66–2.95 Å
F ×8 at 0.1127 0.3159 0.3572; neighbours 1 Al at 1.76 Å, 3 Tl at 2.66–2.95 Å
F ×8 at 0.2282 0.9666 0.2611; neighbours 2 Al at 1.83 Å
Volume 80.8 Å³ per formula unit, formation energy -1872 kJ/mol

AlVF5
Space group Immm (No. 71), 14 atoms in the conventional cell
Cell: a = 3.525 Å, b = 6.174 Å, c = 7.561 Å
Al ×2 at 0.5000 0.5000 0.0000; neighbours 6 F at 1.76–1.83 Å
V ×2 at 0.0000 0.0000 0.0000; neighbours 6 F at 2.02–2.17 Å
F ×4 at 0.5000 0.7963 0.0000; neighbours 1 Al at 1.83 Å, 2 V at 2.17 Å
F ×4 at 0.5000 0.5000 0.7671; neighbours 1 Al at 1.76 Å, 1 V at 2.02 Å
F ×2 at 0.0000 0.5000 0.0000; neighbours 2 Al at 1.76 Å
Volume 82.3 Å³ per formula unit, formation energy -2345 kJ/mol

FeAl3
Space group P6_3/mmc (No. 194), 8 atoms in the conventional cell
Cell: a = 5.376 Å, c = 4.362 Å
Al ×6 at 0.3420 0.1710 0.7500; neighbours 8 Al at 2.62–2.76 Å, 4 Fe at 2.65–2.69 Å
Fe ×2 at 0.6667 0.3333 0.2500; neighbours 12 Al at 2.65–2.69 Å
Volume 54.6 Å³ per formula unit, formation energy -41 kJ/mol
Same arrangement of atoms: Ti3Pb, MnTl3, SmEu3, YbPr3

Fe5Al8
Space group I-43m (No. 217), 52 atoms in the conventional cell
Cell: a = 8.812 Å
Al ×8 at 0.8936 0.1064 0.8936; neighbours 6 Fe at 2.54–2.59 Å, 6 Al at 2.63–2.65 Å
Al ×24 at 0.6886 0.3114 0.9625; neighbours 6 Fe at 2.52–2.83 Å, 5 Al at 2.63 Å
Fe ×8 at 0.1686 0.8314 0.1686; neighbours 9 Al at 2.54–2.60 Å, 3 Fe at 2.69 Å
Fe ×12 at 0.0000 0.3587 0.0000; neighbours 3 Fe at 2.49–2.69 Å, 10 Al at 2.52–2.83 Å
Volume 171.1 Å³ per formula unit, formation energy -262 kJ/mol
Same arrangement of atoms: Cu5Zn8, V5Al8, Li8Ag5, Ag5Cd8

Fe7Al12
Space group P-1 (No. 2), 19 atoms in the conventional cell
Cell: a = 4.804 Å, b = 6.372 Å, c = 8.751 Å, α = 87.44 °, β = 74.42 °, γ = 83.27 °
Al ×2 at 0.4103 0.4595 0.3007; neighbours 5 Fe at 2.46–2.67 Å, 6 Al at 2.75–2.96 Å
Al ×2 at 0.0384 0.1262 0.7088; neighbours 5 Fe at 2.46–2.60 Å, 7 Al at 2.71–3.01 Å
Al ×2 at 0.5988 0.1860 0.5178; neighbours 5 Fe at 2.50–2.61 Å, 7 Al at 2.71–3.01 Å
Al ×2 at 0.3127 0.6630 0.0329; neighbours 4 Fe at 2.49–2.59 Å, 8 Al at 2.56–2.97 Å
Al ×2 at 0.0062 0.2943 0.1753; neighbours 5 Fe at 2.47–2.51 Å, 6 Al at 2.66–2.97 Å
Al ×2 at 0.4894 0.0124 0.1675; neighbours 4 Fe at 2.49–3.10 Å, 7 Al at 2.71–2.92 Å
Fe ×2 at 0.2231 0.3465 0.8833; neighbours 8 Al at 2.46–2.59 Å, 3 Fe at 2.61–3.10 Å
Fe ×2 at 0.1402 0.1559 0.4177; neighbours 8 Al at 2.46–2.61 Å, 3 Fe at 2.61–2.68 Å
Fe ×1 at 0.0000 0.0000 0.0000; neighbours 10 Al at 2.48–3.10 Å, 2 Fe at 2.61 Å
Fe ×2 at 0.1670 0.4781 0.5862; neighbours 7 Al at 2.46–2.67 Å, 5 Fe at 2.47–3.19 Å
Volume 256.2 Å³ per formula unit, formation energy -467 kJ/mol

FeAl6
Space group Cmcm (No. 63), 28 atoms in the conventional cell
Cell: a = 7.406 Å, b = 6.449 Å, c = 8.753 Å
Al ×8 at 0.1773 0.5000 0.0000; neighbours 2 Fe at 2.56 Å, 9 Al at 2.63–2.88 Å
Al ×8 at 0.0000 0.1454 0.5992; neighbours 1 Fe at 2.42 Å, 10 Al at 2.56–2.96 Å
Al ×8 at 0.8185 0.2092 0.2500; neighbours 2 Fe at 2.52–2.60 Å, 9 Al at 2.69–2.96 Å
Fe ×4 at 0.0000 0.4608 0.7500; neighbours 10 Al at 2.42–2.60 Å
Volume 104.5 Å³ per formula unit, formation energy -113 kJ/mol